## Crystal structures of Ti6Sn5 (computed, from a machine-learned potential, ±1.7 kcal/mol)

A) P6_3/mmc, 208.9 Å³ per formula unit, relative energy 0.0 kcal/mol; a = 9.212 Å, c = 5.685 Å
   Ti (0.844, 0.689, 0.750): 7 Sn at 2.83–2.96 Å, 8 Ti at 3.10–3.77 Å
   Ti (0.500, 0.000, 0.500): 6 Sn at 2.80–3.02 Å, 6 Ti at 2.84–3.10 Å
   Sn (0.205, 0.410, 0.750): 8 Ti at 2.80–2.96 Å
   Sn (0.667, 0.333, 0.750): 9 Ti at 2.83–3.02 Å
   Sn (0.000, 0.000, 0.500): 2 Sn at 2.84 Å, 6 Ti at 2.86 Å

B) Immm, 211.8 Å³ per formula unit, relative energy 7.3 kcal/mol; a = 5.684 Å, b = 9.054 Å, c = 16.464 Å
   Ti (0.500, 0.000, 0.157): 7 Sn at 2.86–2.96 Å, 8 Ti at 3.08–3.70 Å
   Ti (0.500, 0.271, 0.414): 6 Sn at 2.81–2.95 Å, 7 Ti at 2.85–3.70 Å
   Ti (0.264, 0.000, 0.500): 6 Ti at 2.68–3.14 Å, 6 Sn at 2.87–3.10 Å
   Ti (0.750, 0.750, 0.250): 6 Sn at 2.76–2.98 Å, 6 Ti at 2.84–3.08 Å
   Sn (0.500, 0.308, 0.105): 7 Ti at 2.83–2.95 Å, 2 Sn at 3.45–3.47 Å
   Sn (0.500, 0.500, 0.292): 8 Ti at 2.76–2.96 Å
   Sn (0.500, 0.000, 0.330): 9 Ti at 2.81–3.10 Å
   Sn (0.745, 0.000, 0.000): 2 Sn at 2.79–2.90 Å, 6 Ti at 2.90–2.94 Å

* * *

## Relaxed crystal structures (±0.05 eV/atom)

Ti3SnC2
Space group P6_3/mmc (No. 194), 12 atoms in the conventional cell
Cell: a = 3.129 Å, c = 18.539 Å
Ti ×2; neighbours 6 C at 2.21 Å, 12 Ti at 2.94–3.13 Å
Ti ×4; neighbours 3 C at 2.09 Å, 3 Sn at 2.93 Å, 9 Ti at 2.94–3.13 Å
Sn ×2; neighbours 6 Ti at 2.93 Å, 6 Sn at 3.13 Å
C ×4; neighbours 6 Ti at 2.09–2.21 Å
Volume 78.6 Å³ per formula unit, formation energy -0.860 eV/atom

Mn3WP6O24
Space group R3 (No. 146), 102 atoms in the conventional cell
Cell: a = 8.124 Å, c = 21.434 Å
Mn ×3; neighbours 6 O at 1.86 Å
Mn ×3; neighbours 6 O at 1.86–1.89 Å
Mn ×3; neighbours 6 O at 1.86–1.90 Å
P ×9; neighbours 4 O at 1.51–1.57 Å
P ×9; neighbours 4 O at 1.51–1.57 Å
W ×3; neighbours 6 O at 1.87–1.89 Å
O ×9; neighbours 1 P at 1.53 Å, 1 Mn at 1.86 Å
O ×9; neighbours 1 P at 1.51 Å, 1 Mn at 1.86 Å
O ×9; neighbours 1 P at 1.51 Å, 1 Mn at 1.89 Å
O ×9; neighbours 1 P at 1.57 Å, 1 W at 1.89 Å
O ×9; neighbours 1 P at 1.51 Å, 1 Mn at 1.86 Å
O ×9; neighbours 1 P at 1.57 Å, 1 W at 1.87 Å
O ×9; neighbours 1 P at 1.51 Å, 1 Mn at 1.90 Å
O ×9; neighbours 1 P at 1.53 Å, 1 Mn at 1.86 Å
Volume 408.4 Å³ per formula unit, formation energy -2.215 eV/atom